## Relaxed crystal structures (calculated, from a machine-learned potential, ±5 kJ/mol per atom)

Tb3MnB7
Space group Cmcm (No. 63), 44 atoms in the conventional cell
Cell: a = 3.428 Å, b = 15.776 Å, c = 9.289 Å
Tb ×8 at 0.5000 0.1048 0.4389; neighbours 11 B at 2.61–2.72 Å, 2 Mn at 3.00–3.05 Å, 7 Tb at 3.43–3.61 Å
Tb ×4 at 0.0000 0.2584 0.2500; neighbours 11 B at 2.62–3.45 Å, 1 Mn at 2.97 Å, 8 Tb at 3.43–3.61 Å
Mn ×4 at 0.0000 0.4463 0.2500; neighbours 10 B at 2.26–2.28 Å, 5 Tb at 2.97–3.05 Å, 2 Mn at 3.43 Å
B ×8 at 0.5000 0.2729 0.4678; neighbours 3 B at 1.90–1.95 Å, 6 Tb at 2.66–2.72 Å
B ×8 at 0.5000 0.3701 0.1526; neighbours 3 B at 1.79–1.90 Å, 2 Mn at 2.28 Å, 4 Tb at 2.62–2.65 Å
B ×8 at 0.5000 0.4784 0.0972; neighbours 3 B at 1.72–1.93 Å, 2 Mn at 2.28 Å, 4 Tb at 2.61–2.65 Å
B ×4 at 0.0000 0.0398 0.2500; neighbours 2 B at 1.72 Å, 2 Mn at 2.26 Å, 5 Tb at 2.66–3.45 Å
Volume 125.6 Å³ per formula unit, formation energy -676 kJ/mol

TiIr2Al
Space group Cm (No. 8), 8 atoms in the conventional cell
Cell: a = 9.269 Å, b = 2.943 Å, c = 4.383 Å, β = 106.26 °
Ti ×2 at 0.1278 0.0000 0.5580; neighbours 7 Ir at 2.60–2.67 Å, 4 Al at 2.89–3.11 Å, 2 Ti at 2.94 Å
Al ×2 at 0.8698 0.5000 0.1882; neighbours 7 Ir at 2.57–2.65 Å, 4 Ti at 2.89–3.11 Å, 2 Al at 2.94 Å
Ir ×2 at 0.8698 0.0000 0.6850; neighbours 3 Ti at 2.60 Å, 4 Al at 2.63–2.65 Å, 6 Ir at 2.94–3.12 Å
Ir ×2 at 0.1326 0.5000 0.0688; neighbours 3 Al at 2.57–2.63 Å, 4 Ti at 2.61–2.67 Å, 6 Ir at 2.94–3.12 Å
Volume 57.4 Å³ per formula unit, formation energy -300 kJ/mol

HoAl3
Space group Pm-3m (No. 221), 4 atoms in the conventional cell
Cell: a = 4.210 Å
Ho ×1 at 0.5000 0.5000 0.5000; neighbours 12 Al at 2.98 Å, 6 Ho at 4.21 Å
Al ×3 at 0.5000 0.0000 0.0000; neighbours 4 Ho at 2.98 Å, 8 Al at 2.98 Å
Volume 74.6 Å³ per formula unit, formation energy -188 kJ/mol